# Crystal structure (computed, from a machine-learned potential, ±3 kJ/mol per atom)

ZnNiSi2O6
Space group C2/c (No. 15), 40 atoms in the conventional cell
Cell: a = 9.609 Å, b = 8.964 Å, c = 5.247 Å, β = 110.17 °
Zn ×4 at 0.5000 0.7401 0.7500
Si ×8 at 0.3028 0.9138 0.2625
Ni ×4 at 0.5000 0.4031 0.7500
O ×8 at 0.3581 0.9710 0.0190
O ×8 at 0.3785 0.7554 0.3701
O ×8 at 0.1224 0.0834 0.6482
Volume 106.1 Å³ per formula unit, formation energy −2446 kJ/mol

---

Li2MnF6
Space group P-31m (No. 162), 9 atoms in the conventional cell
Cell: a = 4.774 Å, c = 4.319 Å
Li ×2 at 0.3333 0.6667 0.5000
Mn ×1 at 0.0000 0.0000 0.0000
F ×6 at 0.0000 0.6907 0.2406
Volume 85.3 Å³ per formula unit, formation energy -2434 kJ/mol
Same arrangement of atoms: BaCa2I6, BaSr2I6, Li2ZrF6, Sr2CaI6